Crystal structures of CaMg6YO8 (calculated, machine-learned potential, ±7 meV/atom)

a) P4/mmm, 173.5 Å³ per formula unit, relative energy 0 meV/atom; a = 4.450 Å, c = 8.760 Å
   Ca: 6 O at 2.22–2.34 Å
   Y: 6 O at 2.22–2.31 Å
   Mg: 6 O at 2.03–2.35 Å
   O: 2 to 6 Mg at 2.03–2.35 Å, 0 to 2 Ca at 2.22–2.34 Å, 0 to 2 Y at 2.22–2.31 Å

b) P4/mmm, 178.2 Å³ per formula unit, relative energy 49 meV/atom; a = 4.465 Å, c = 8.935 Å
   Ca: 6 O at 2.23–2.25 Å
   Y: 6 O at 2.21–2.23 Å
   Mg: 6 O at 2.15–2.32 Å
   O: 0 to 2 Y at 2.21–2.23 Å, 4 to 6 Mg at 2.15–2.32 Å, 0 to 2 Ca at 2.23–2.25 Å

* * *

Crystal structures of CaMg6ZnO8

a) P4/mmm, 158.8 Å³ per formula unit, energy above the lowest 5 meV/atom
   Ca: 6 O at 2.16–2.24 Å
   Mg: 6 O at 2.07–2.19 Å
   Zn: 6 O at 2.01–2.16 Å
   O: 0 to 2 Zn at 2.01–2.16 Å, 4 to 6 Mg at 2.07–2.19 Å, 0 to 2 Ca at 2.16–2.24 Å
b) P4/mmm, 158.3 Å³ per formula unit, energy above the lowest 0 meV/atom
   Ca: 6 O at 2.15–2.26 Å
   Mg: 6 O at 2.01–2.19 Å
   Zn: 6 O at 2.15 Å
   O: 2 to 6 Mg at 2.01–2.19 Å, 0 to 2 Ca at 2.15–2.26 Å, 0 to 2 Zn at 2.15 Å

* * *

Crystal structures of CaMg6Zr (±1.2 kcal/mol)

a) P-6m2, 190.2 Å³ per formula unit, energy above the lowest 0.9 kcal/mol
   Ca: 12 Mg at 3.23–3.27 Å
   Mg: 2 Zr at 3.15 Å, 8 Mg at 3.18–3.36 Å, 2 Ca at 3.27 Å
   Mg: 8 Mg at 3.14–3.40 Å, 2 Ca at 3.23 Å, 2 Zr at 3.27 Å
   Zr: 12 Mg at 3.15–3.27 Å
b) P4/mmm, 192.8 Å³ per formula unit, energy above the lowest 0.0 kcal/mol
   Ca: 12 Mg at 3.22–3.35 Å
   Mg: 2 Zr at 3.22 Å, 2 Ca at 3.22 Å, 8 Mg at 3.25 Å
   Mg: 8 Mg at 3.04–3.41 Å, 2 Zr at 3.16 Å, 2 Ca at 3.35 Å
   Zr: 12 Mg at 3.16–3.22 Å

* * *

Crystal structures of CaMgC2O6 (±7 meV/atom)

A) R-3, 105.3 Å³ per formula unit, energy above the lowest 0 meV/atom
   Ca: 6 O at 2.37 Å
   Mg: 6 O at 2.07 Å
   C: 3 O at 1.28 Å
   O: 1 C at 1.28 Å, 1 Mg at 2.07 Å, 1 Ca at 2.37 Å

B) P1, 105.9 Å³ per formula unit, energy above the lowest 26 meV/atom
   Ca: 7 to 8 O at 2.24–3.15 Å
   Mg: 6 O at 2.02–2.34 Å
   C: 3 O at 1.27–1.29 Å
   O: 1 C at 1.27–1.29 Å, 0 to 3 Ca at 2.24–3.15 Å, 0 to 2 Mg at 2.02–2.34 Å

C) P2_1/c, 105.9 Å³ per formula unit, energy above the lowest 24 meV/atom
   Ca: 6 O at 2.29–2.40 Å
   Mg: 6 O at 2.03–2.19 Å
   C: 3 O at 1.28 Å
   O: 1 C at 1.28 Å, 0 to 2 Ca at 2.29–2.40 Å, 0 to 2 Mg at 2.03–2.19 Å

D) R32, 105.6 Å³ per formula unit, energy above the lowest 10 meV/atom
   Ca: 6 O at 2.32–2.37 Å
   Mg: 6 O at 2.07–2.13 Å
   C: 3 O at 1.28 Å
   O: 1 C at 1.28 Å, 0 to 2 Mg at 2.07–2.13 Å, 0 to 2 Ca at 2.32–2.37 Å

* * *

Crystal structures of CaMgCd2 (±3 kJ/mol)

a) Fm-3m, 94.9 Å³ per formula unit, energy above the lowest 0.0 kJ/mol; a = 7.242 Å
   Ca (0.000, 0.000, 0.500): 8 Cd at 3.14 Å, 6 Mg at 3.62 Å
   Mg (0.500, 0.500, 0.000): 8 Cd at 3.14 Å, 6 Ca at 3.62 Å
   Cd (0.250, 0.250, 0.750): 4 Ca at 3.14 Å, 4 Mg at 3.14 Å

b) F-43m, 92.3 Å³ per formula unit, energy above the lowest 24.4 kJ/mol; a = 7.173 Å
   Ca (0.500, 0.000, 0.000): 10 Cd at 3.11–3.59 Å, 4 Mg at 3.11 Å
   Mg (0.250, 0.750, 0.250): 4 Ca at 3.11 Å, 4 Cd at 3.11 Å
   Cd (0.500, 0.500, 0.000): 4 Mg at 3.11 Å, 4 Cd at 3.11 Å, 6 Ca at 3.59 Å
   Cd (0.250, 0.750, 0.750): 4 Cd at 3.11 Å, 4 Ca at 3.11 Å

* * *

Crystal structures of CaMgSiO4 (±7 meV/atom)

a) Pnma, 84.2 Å³ per formula unit, energy above the lowest 0 meV/atom
   Ca: 6 O at 2.28–2.46 Å
   Mg: 6 O at 2.08–2.17 Å
   Si: 4 O at 1.61–1.65 Å
   O: 1 Si at 1.64 Å, 1 Mg at 2.10 Å, 2 Ca at 2.28–2.40 Å
   O: 1 Si at 1.65 Å, 2 Mg at 2.08 Å, 1 Ca at 2.30 Å
   O: 1 Si at 1.61 Å, 2 Mg at 2.17 Å, 1 Ca at 2.46 Å

b) Pnma, 78.5 Å³ per formula unit, energy above the lowest 50 meV/atom
   Ca: 10 O at 2.26–3.04 Å
   Mg: 6 O at 1.98–2.34 Å
   Si: 4 O at 1.61–1.64 Å
   O: 1 Si at 1.64 Å, 2 Mg at 2.34 Å, 2 Ca at 2.39–2.69 Å
   O: 1 Si at 1.61 Å, 1 Mg at 1.98 Å, 3 Ca at 2.26–3.04 Å
   O: 1 Si at 1.64 Å, 2 Mg at 2.12 Å, 2 Ca at 2.41–2.74 Å